# Crystal structure (calculated, machine-learned potential, ±0.7 kcal/mol per atom)

Ca3Cr3P4O16
Space group P-1 (No. 2), 52 atoms in the conventional cell
Cell: a = 8.955 Å, b = 8.963 Å, c = 9.830 Å, α = 104.79 °, β = 106.10 °, γ = 110.17 °
Ca ×2 at 0.6802 0.6510 0.2121; neighbours 8 O at 2.30–2.81 Å
Ca ×2 at 0.5215 0.9989 0.8020; neighbours 7 O at 2.29–2.76 Å
Ca ×2 at 0.2733 0.2862 0.2891; neighbours 7 O at 2.34–2.56 Å
Cr ×2 at 0.9454 0.1931 0.4199; neighbours 5 O at 2.02–2.38 Å
Cr ×2 at 0.0504 0.8047 0.1193; neighbours 4 O at 2.01–2.04 Å
Cr ×2 at 0.0484 0.5148 0.2700; neighbours 4 O at 1.99–2.02 Å
P ×2 at 0.7348 0.4201 0.3921; neighbours 4 O at 1.53–1.55 Å
P ×2 at 0.8145 0.9924 0.0759; neighbours 4 O at 1.50–1.56 Å
P ×2 at 0.7594 0.4405 0.9444; neighbours 4 O at 1.50–1.56 Å
P ×2 at 0.2646 0.0630 0.4837; neighbours 4 O at 1.53–1.56 Å
O ×2 at 0.3667 0.0308 0.9485; neighbours 1 P at 1.50 Å, 2 Ca at 2.29–2.50 Å
O ×2 at 0.6279 0.8877 0.3466; neighbours 1 P at 1.53 Å, 2 Ca at 2.36–2.46 Å
O ×2 at 0.5608 0.4077 0.2978; neighbours 1 P at 1.53 Å, 2 Ca at 2.39–2.54 Å
O ×2 at 0.0893 0.4363 0.8947; neighbours 1 P at 1.56 Å, 2 Cr at 1.99–2.03 Å, 1 Ca at 2.81 Å
O ×2 at 0.8227 0.8129 0.5135; neighbours 1 P at 1.56 Å, 1 Cr at 2.02 Å, 2 Ca at 2.56–2.64 Å
O ×2 at 0.1229 0.8736 0.4103; neighbours 1 P at 1.55 Å, 1 Cr at 2.08 Å
O ×2 at 0.5935 0.4264 0.9599; neighbours 1 P at 1.50 Å, 2 Ca at 2.30–2.47 Å
O ×2 at 0.7623 0.2653 0.8980; neighbours 1 P at 1.53 Å, 1 Cr at 2.02 Å, 1 Ca at 2.33 Å
O ×2 at 0.8425 0.8455 0.1161; neighbours 1 P at 1.55 Å, 1 Cr at 2.01 Å, 1 Ca at 2.43 Å
O ×2 at 0.1205 0.4564 0.6390; neighbours 1 P at 1.55 Å, 2 Cr at 2.01–2.38 Å, 1 Ca at 2.59 Å
O ×2 at 0.7785 0.5018 0.5641; neighbours 1 P at 1.53 Å, 1 Cr at 1.99 Å, 1 Ca at 2.34 Å
O ×2 at 0.2021 0.4706 0.1648; neighbours 1 P at 1.54 Å, 1 Cr at 2.02 Å, 1 Ca at 2.44 Å
O ×2 at 0.1696 0.0180 0.0796; neighbours 1 P at 1.56 Å, 1 Cr at 2.04 Å, 2 Ca at 2.40–2.76 Å
O ×2 at 0.9564 0.1671 0.2055; neighbours 1 P at 1.55 Å, 1 Cr at 2.09 Å, 1 Ca at 2.46 Å
O ×2 at 0.2623 0.7547 0.6460; neighbours 1 P at 1.53 Å, 1 Cr at 2.05 Å, 1 Ca at 2.31 Å
O ×2 at 0.6330 0.9046 0.6154; neighbours 1 P at 1.53 Å, 2 Ca at 2.43 Å
Volume 327.7 Å³ per formula unit, formation energy −1682 kcal/mol


# Crystal structures (±0.05 eV per atom)

### Rb3NaMgW2O8
Space group P1 (No. 1), 15 atoms in the conventional cell
Cell: a = 5.900 Å, b = 6.020 Å, c = 7.635 Å, α = 110.00 °, β = 97.34 °, γ = 92.84 °
Rb ×1; neighbours 8 O at 2.81–3.40 Å
Rb ×1; neighbours 9 O at 2.85–3.23 Å
Rb ×1; neighbours 9 O at 2.81–3.63 Å
Na ×1; neighbours 5 O at 2.41–3.02 Å
Mg ×1; neighbours 6 O at 2.05–2.20 Å
W ×1; neighbours 5 O at 1.78–2.54 Å
W ×1; neighbours 5 O at 1.80–2.59 Å
O ×1; neighbours 1 W at 1.88 Å, 1 Mg at 2.06 Å, 1 Na at 2.41 Å, 3 Rb at 2.81–3.20 Å
O ×1; neighbours 1 W at 1.92 Å, 1 Mg at 2.06 Å, 1 Na at 2.48 Å, 3 Rb at 2.89–2.96 Å
O ×1; neighbours 1 W at 1.78 Å, 5 Rb at 2.85–3.35 Å
O ×1; neighbours 1 W at 1.87 Å, 1 Mg at 2.05 Å, 4 Rb at 2.89–3.63 Å, 1 Na at 3.02 Å
O ×1; neighbours 1 W at 1.87 Å, 1 Mg at 2.08 Å, 3 Rb at 2.86–2.96 Å
O ×1; neighbours 1 W at 1.80 Å, 1 Na at 2.47 Å, 4 Rb at 2.81–3.23 Å
O ×1; neighbours 2 W at 1.84–2.59 Å, 1 Mg at 2.17 Å, 1 Na at 2.52 Å, 1 Rb at 3.14 Å
O ×1; neighbours 2 W at 1.85–2.54 Å, 1 Mg at 2.20 Å, 3 Rb at 2.89–3.18 Å
Volume 251.5 Å³ per formula unit, formation energy −31.53 eV per formula unit

### CaAuAl
Space group Pnma (No. 62), 12 atoms in the conventional cell
Cell: a = 7.262 Å, b = 4.476 Å, c = 7.742 Å
Ca ×4; neighbours 6 Au at 3.04–3.70 Å, 6 Al at 3.16–3.40 Å, 4 Ca at 3.61–3.78 Å
Al ×4; neighbours 4 Au at 2.66 Å, 6 Ca at 3.16–3.40 Å
Au ×4; neighbours 4 Al at 2.66 Å, 6 Ca at 3.04–3.70 Å
Volume 62.9 Å³ per formula unit, formation energy −1.96 eV per formula unit

### Sc5Rh2In4
Space group Pbam (No. 55), 22 atoms in the conventional cell
Cell: a = 7.617 Å, b = 17.509 Å, c = 3.297 Å
Sc ×2; neighbours 8 In at 3.04–3.14 Å, 4 Sc at 3.19–3.30 Å
Sc ×4; neighbours 4 Rh at 2.76 Å, 6 In at 3.11–3.21 Å, 6 Sc at 3.30–3.94 Å
Sc ×4; neighbours 2 Rh at 2.63 Å, 6 In at 3.02–3.17 Å, 6 Sc at 3.19–3.71 Å
In ×4; neighbours 1 Rh at 2.88 Å, 8 Sc at 3.02–3.17 Å, 3 In at 3.13–3.30 Å
In ×4; neighbours 2 Rh at 2.85–3.09 Å, 8 Sc at 3.08–3.21 Å, 3 In at 3.13–3.30 Å
Rh ×4; neighbours 6 Sc at 2.63–2.77 Å, 3 In at 2.85–3.09 Å, 2 Rh at 3.30 Å
Volume 219.8 Å³ per formula unit, formation energy −8.08 eV per formula unit

### Ga3Pb
Space group Pm-3m (No. 221), 4 atoms in the conventional cell
Cell: a = 4.425 Å
Ga ×3; neighbours 4 Pb at 3.13 Å
Pb ×1; neighbours 12 Ga at 3.13 Å
Volume 86.6 Å³ per formula unit, formation energy 0.50 eV per formula unit

### NaRhH8N8O12
Space group Fm-3 (No. 202), 120 atoms in the conventional cell
Cell: a = 10.419 Å
Na ×4; neighbours 12 O at 2.76 Å
H ×32; neighbours 1 N at 1.02 Å
Rh ×4; neighbours 6 N at 2.05 Å
N ×24; neighbours 2 O at 1.24 Å, 1 Rh at 2.05 Å
N ×8; neighbours 4 H at 1.02 Å
O ×48; neighbours 1 N at 1.24 Å, 1 Na at 2.76 Å
Volume 282.8 Å³ per formula unit, formation energy −15.06 eV per formula unit

### UO2F2
Space group R-3m (No. 166), 15 atoms in the conventional cell
Cell: a = 4.196 Å, c = 15.605 Å
U ×3; neighbours 2 O at 1.75 Å, 6 F at 2.42 Å
O ×6; neighbours 1 U at 1.75 Å
F ×6; neighbours 3 U at 2.42 Å
Volume 79.3 Å³ per formula unit, formation energy −17.19 eV per formula unit